Crystal structure (calculated, ±1.2 kcal/mol per atom)

### MgSi2
Space group C2/m (No. 12), 24 atoms in the conventional cell
Cell: a = 23.828 Å, b = 3.676 Å, c = 5.297 Å, β = 97.50 °
Mg ×4 at 0.6136 0.0000 0.9642
Mg ×4 at 0.7799 0.0000 0.7438
Si ×4 at 0.9568 0.5000 0.5990
Si ×4 at 0.6468 0.0000 0.4951
Si ×4 at 0.5429 0.5000 0.1286
Si ×4 at 0.8122 0.0000 0.2573
Volume 57.5 Å³ per formula unit, formation energy 5 kcal/mol


Crystal structures (±0.05 eV/atom)

Mg4Si7
Space group Cm (No. 8), 44 atoms in the conventional cell
Cell: a = 29.126 Å, b = 3.988 Å, c = 6.694 Å, β = 92.39 °
Mg ×2 at 0.4036 0.5000 0.0692; neighbours 10 Si at 2.70–2.99 Å
Mg ×2 at 0.1952 0.5000 0.3351; neighbours 4 Si at 2.65–2.83 Å, 8 Mg at 3.07–3.18 Å
Mg ×2 at 0.1208 0.0000 0.1724; neighbours 5 Si at 2.72–2.75 Å, 5 Mg at 3.11–3.37 Å
Mg ×2 at 0.2689 0.0000 0.5350; neighbours 8 Si at 2.78–3.12 Å, 5 Mg at 3.18–3.46 Å
Mg ×2 at 0.3577 0.5000 0.5514; neighbours 10 Si at 2.87–3.01 Å, 2 Mg at 3.26 Å
Mg ×2 at 0.0491 0.0000 0.5557; neighbours 9 Si at 2.58–2.96 Å, 2 Mg at 3.09–3.37 Å
Mg ×2 at 0.1539 0.0000 0.6446; neighbours 8 Si at 2.80–3.13 Å, 6 Mg at 3.09–3.46 Å
Mg ×2 at 0.2300 0.0000 0.0268; neighbours 8 Si at 2.87–2.97 Å, 4 Mg at 3.07–3.37 Å
Si ×2 at 0.4181 0.0000 0.3863; neighbours 4 Si at 2.41–2.53 Å, 4 Mg at 2.91–2.93 Å
Si ×2 at 0.4224 0.0000 0.7494; neighbours 4 Si at 2.41–2.43 Å, 4 Mg at 2.99–3.01 Å
Si ×2 at 0.4692 0.5000 0.7557; neighbours 4 Si at 2.41–2.66 Å, 2 Mg at 2.73–2.89 Å
Si ×2 at 0.4712 0.5000 0.3583; neighbours 3 Si at 2.53–2.66 Å, 2 Mg at 2.58–2.70 Å
Si ×2 at 0.2198 0.5000 0.7206; neighbours 2 Si at 2.38–2.40 Å, 7 Mg at 2.65–2.87 Å
Si ×2 at 0.1597 0.5000 0.9545; neighbours 2 Si at 2.40–2.42 Å, 7 Mg at 2.71–2.88 Å
Si ×2 at 0.0270 0.5000 0.2389; neighbours 1 Si at 2.52 Å, 2 Mg at 2.96 Å
Si ×2 at 0.3452 0.0000 0.8757; neighbours 4 Si at 2.43–2.47 Å, 5 Mg at 2.89–3.12 Å
Si ×2 at 0.2877 0.5000 0.2359; neighbours 3 Si at 2.46–2.53 Å, 6 Mg at 2.80–2.93 Å
Si ×2 at 0.0375 0.0000 0.9733; neighbours 3 Si at 2.42–2.64 Å, 2 Mg at 2.72–2.83 Å
Si ×2 at 0.1021 0.5000 0.4411; neighbours 2 Si at 2.52–2.57 Å, 7 Mg at 2.65–2.83 Å
Si ×2 at 0.3410 0.0000 0.2411; neighbours 4 Si at 2.41–2.53 Å, 5 Mg at 2.91–2.97 Å
Si ×2 at 0.2953 0.5000 0.8717; neighbours 4 Si at 2.38–2.47 Å, 5 Mg at 2.87–3.08 Å
Si ×2 at 0.0821 0.5000 0.8111; neighbours 4 Si at 2.42–2.64 Å, 4 Mg at 2.77–3.13 Å
Volume 194.2 Å³ per formula unit, formation energy 0.165 eV/atom

---

Mg3Si4
Space group P1 (No. 1), 14 atoms in the conventional cell
Cell: a = 6.556 Å, b = 6.632 Å, c = 6.784 Å, α = 71.60 °, β = 77.58 °, γ = 86.16 °
Mg ×1 at 0.8576 0.8129 0.5167; neighbours 5 Si at 2.62–2.90 Å, 4 Mg at 3.06–3.29 Å
Mg ×1 at 0.4818 0.1011 0.4238; neighbours 5 Si at 2.65–2.84 Å, 5 Mg at 3.07–3.52 Å
Mg ×1 at 0.1342 0.7516 0.8432; neighbours 4 Si at 2.72–2.84 Å, 3 Mg at 3.07–3.52 Å
Mg ×1 at 0.6030 0.4552 0.9407; neighbours 6 Si at 2.70–3.01 Å, 4 Mg at 2.99–3.34 Å
Mg ×1 at 0.2605 0.1015 0.0308; neighbours 4 Si at 2.67–2.95 Å, 4 Mg at 3.18–3.38 Å
Mg ×1 at 0.6359 0.7504 0.1866; neighbours 7 Si at 2.64–3.05 Å, 4 Mg at 2.99–3.38 Å
Si ×1 at 0.9314 0.4279 0.1975; neighbours 3 Si at 2.38–2.41 Å, 3 Mg at 2.78–3.01 Å
Si ×1 at 0.3699 0.4082 0.6352; neighbours 3 Si at 2.41–2.54 Å, 3 Mg at 2.79–2.93 Å
Si ×1 at 0.8348 0.0831 0.7841; neighbours 3 Si at 2.40–2.44 Å, 3 Mg at 2.84–3.01 Å
Si ×1 at 0.8440 0.1146 0.1305; neighbours 2 Si at 2.39–2.44 Å, 5 Mg at 2.67–2.80 Å
Si ×1 at 0.7456 0.4135 0.5442; neighbours 3 Si at 2.38–2.41 Å, 3 Mg at 2.74–2.92 Å
Si ×1 at 0.2604 0.7466 0.4247; neighbours 2 Si at 2.40 Å, 5 Mg at 2.62–2.95 Å
Si ×1 at 0.5306 0.8771 0.8108; neighbours 1 Si at 2.44 Å, 6 Mg at 2.65–2.74 Å
Si ×1 at 0.2639 0.4562 0.2849; neighbours 3 Si at 2.40–2.54 Å, 3 Mg at 2.68–3.05 Å
Volume 136.7 Å³ per formula unit, formation energy 0.130 eV/atom

---

Mg2Si
Space group P-1 (No. 2), 12 atoms in the conventional cell
Cell: a = 5.370 Å, b = 5.817 Å, c = 8.054 Å, α = 104.15 °, β = 104.81 °, γ = 94.22 °
Mg ×2 at 0.0434 0.7519 0.9829; neighbours 5 Si at 2.67–3.04 Å, 6 Mg at 2.91–3.47 Å
Mg ×2 at 0.9677 0.1842 0.3747; neighbours 4 Si at 2.70–3.13 Å, 7 Mg at 2.98–3.43 Å
Mg ×2 at 0.4117 0.3345 0.8194; neighbours 5 Si at 2.71–3.06 Å, 7 Mg at 2.94–3.47 Å
Mg ×1 at 0.5000 0.5000 0.5000; neighbours 4 Si at 2.69–3.12 Å, 8 Mg at 2.91–3.43 Å
Mg ×1 at 0.5000 0.0000 0.5000; neighbours 2 Si at 2.65 Å, 8 Mg at 2.91–3.15 Å
Si ×2 at 0.4679 0.1537 0.1291; neighbours 1 Si at 2.51 Å, 8 Mg at 2.80–3.12 Å
Si ×2 at 0.1069 0.6625 0.3001; neighbours 9 Mg at 2.65–3.13 Å
Volume 58.3 Å³ per formula unit, formation energy 0.018 eV/atom